## UTeO5 polymorphs (computed, from a machine-learned potential, ±1.1 kcal/mol)

a) Pbcm, 105.1 Å³ per formula unit, relative energy 0.0 kcal/mol
   U: 7 O at 1.78–2.40 Å
   Te: 4 O at 1.89–2.05 Å
   O: 2 Te at 2.05 Å, 1 U at 2.38 Å
   O: 1 Te at 1.89 Å, 2 U at 2.34–2.40 Å
   O: 1 U at 1.78 Å
   O: 1 U at 1.80 Å
b) Pca2_1, 105.1 Å³ per formula unit, relative energy 0.0 kcal/mol
   U: 7 O at 1.78–2.40 Å
   Te: 4 O at 1.89–2.05 Å
   O: 2 Te at 2.05 Å, 1 U at 2.38 Å
   O: 1 Te at 1.89 Å, 2 U at 2.34–2.40 Å
   O: 1 Te at 1.90 Å, 2 U at 2.34–2.40 Å
   O: 1 U at 1.78 Å
   O: 1 U at 1.80 Å

---

## UTi polymorphs (±1.3 kJ/mol)

a) P-6m2, 39.3 Å³ per formula unit, energy above the lowest 3.8 kJ/mol; a = 2.956 Å, c = 5.189 Å
   U (0.000, 0.000, 0.500): 6 U at 2.96 Å, 12 Ti at 3.11–4.29 Å
   Ti (0.333, 0.667, 0.000): 6 Ti at 2.96 Å, 12 U at 3.11–4.29 Å

b) Cmmm, 38.4 Å³ per formula unit, energy above the lowest 0.0 kJ/mol; a = 3.015 Å, b = 4.980 Å, c = 5.117 Å
   U (0.000, 0.000, 0.000): 6 U at 2.91–3.02 Å, 8 Ti at 2.97–3.57 Å
   Ti (0.500, 0.000, 0.500): 6 Ti at 2.91–3.02 Å, 8 U at 2.97–3.57 Å

---

## UWC2 polymorphs (±3 kJ/mol)

a) Pnma, 49.8 Å³ per formula unit, energy above the lowest 0.0 kJ/mol
   U: 7 C at 2.39–2.49 Å, 10 U at 3.23–4.90 Å, 7 W at 3.23–3.29 Å
   W: 5 C at 2.14–2.20 Å, 4 W at 2.89–3.23 Å, 7 U at 3.23–3.29 Å
   C: 2 W at 2.14–2.16 Å, 4 U at 2.41–2.49 Å
   C: 3 W at 2.14–2.20 Å, 3 U at 2.39–2.48 Å
b) Pnma, 54.9 Å³ per formula unit, energy above the lowest 218.7 kJ/mol
   U: 6 C at 2.30–2.75 Å, 7 W at 2.92–3.44 Å, 6 U at 3.63–3.90 Å
   W: 5 C at 2.03–2.31 Å, 7 U at 2.92–3.44 Å, 4 W at 3.12–3.90 Å
   C: 1 C at 1.62 Å, 2 W at 2.03 Å, 3 U at 2.30–2.75 Å
   C: 1 C at 1.62 Å, 3 W at 2.11–2.31 Å, 3 U at 2.42–2.58 Å

---

## UZr2 polymorphs (±7 meV/atom)

1) P6/mmm, 70.6 Å³ per formula unit, relative energy 98 meV/atom
   Zr: 11 Zr at 2.99–4.25 Å, 6 U at 3.36 Å
   U: 2 U at 2.99 Å, 12 Zr at 3.36 Å
2) P-6m2, 68.0 Å³ per formula unit, relative energy 0 meV/atom
   Zr: 8 Zr at 3.03–3.31 Å, 6 U at 3.31 Å
   Zr: 9 U at 2.94–4.22 Å, 8 Zr at 3.03–3.31 Å
   U: 15 Zr at 2.94–4.22 Å, 2 U at 3.03 Å

---

## V2CN polymorphs (±3 kJ/mol)

1) P4/mmm, 35.3 Å³ per formula unit, energy above the lowest 3.7 kJ/mol; a = 2.918 Å, c = 4.141 Å
   V (0.500, 0.500, 0.000): 4 N at 2.06 Å, 2 C at 2.07 Å
   V (0.000, 0.000, 0.500): 4 C at 2.06 Å, 2 N at 2.07 Å
   C (0.500, 0.500, 0.500): 6 V at 2.06 Å
   N (0.000, 0.000, 0.000): 6 V at 2.06 Å
2) I4_1/amd, 35.3 Å³ per formula unit, energy above the lowest 1.0 kJ/mol; a = 4.126 Å, c = 8.296 Å; origin choice 2
   V (0.500, 0.750, 0.131): 3 C at 2.02–2.06 Å, 3 N at 2.06–2.13 Å, 2 V at 2.85 Å
   C (0.000, 0.250, 0.875): 6 V at 2.02–2.06 Å
   N (0.500, 0.750, 0.875): 6 V at 2.06–2.13 Å
3) R-3m, 35.3 Å³ per formula unit, energy above the lowest 0.0 kJ/mol; a = 2.921 Å, c = 14.345 Å
   V (0.000, 0.000, 0.255): 3 C at 2.03 Å, 3 N at 2.11 Å, 3 V at 2.82 Å
   C (0.000, 0.000, 0.000): 6 V at 2.03 Å
   N (0.333, 0.667, 0.167): 6 V at 2.11 Å

---

## V2F7 polymorphs (±7 meV/atom)

1) P2_1, 122.8 Å³ per formula unit, energy above the lowest 66 meV/atom
   V: 6 F at 1.69–2.12 Å
   F: 1 to 3 V at 1.69–2.12 Å

2) C2/m, 123.9 Å³ per formula unit, energy above the lowest 0 meV/atom
   V: 6 F at 1.73–1.95 Å
   F: 1 to 2 V at 1.73–1.95 Å